Crystal structure (calculated, ±0.7 kcal/mol per atom)

### RbAsO4
Space group I-42d (No. 122), 24 atoms in the conventional cell
Cell: a = 7.355 Å, c = 7.392 Å
Rb ×4; neighbours 8 O at 2.80–3.00 Å
As ×4; neighbours 4 O at 1.71 Å
O ×16; neighbours 1 As at 1.71 Å, 2 Rb at 2.80–3.00 Å
Volume 100.0 Å³ per formula unit, formation energy -132 kcal/mol
Same arrangement of atoms: KAsO4

* * *

Rb3Sc2As3O12
Space group Pa-3 (No. 205), 320 atoms in the conventional cell
Cell: a = 16.831 Å
Rb ×24 at 0.4947 0.7442 0.9980; neighbours 10 O at 2.68–3.45 Å
Rb ×8 at 0.3693 0.6307 0.1307; neighbours 12 O at 3.04–3.46 Å
Rb ×8 at 0.2479 0.7521 0.2521; neighbours 9 O at 3.03–3.60 Å
Rb ×8 at 0.1244 0.8756 0.3756; neighbours 9 O at 2.88–3.25 Å
Sc ×24 at 0.2830 0.9964 0.2507; neighbours 6 O at 2.05–2.17 Å
Sc ×4 at 0.5000 0.0000 0.0000; neighbours 6 O at 2.10 Å
Sc ×4 at 0.5000 0.0000 0.5000; neighbours 6 O at 2.12 Å
As ×24 at 0.3606 0.1308 0.0992; neighbours 4 O at 1.66–1.68 Å
As ×24 at 0.3657 0.8691 0.3953; neighbours 4 O at 1.67–1.69 Å
O ×24 at 0.3985 0.0607 0.0390; neighbours 1 As at 1.68 Å, 1 Sc at 2.10 Å, 2 Rb at 2.86–2.98 Å
O ×24 at 0.3072 0.0937 0.1751; neighbours 1 As at 1.68 Å, 1 Sc at 2.11 Å, 3 Rb at 3.11–3.45 Å
O ×24 at 0.3718 0.9320 0.1927; neighbours 1 As at 1.66 Å, 1 Sc at 2.09 Å, 1 Rb at 2.68 Å
O ×24 at 0.1763 0.0418 0.2924; neighbours 1 As at 1.68 Å, 1 Sc at 2.07 Å, 3 Rb at 3.17–3.25 Å
O ×24 at 0.2892 0.9036 0.3402; neighbours 1 As at 1.69 Å, 1 Sc at 2.17 Å, 3 Rb at 2.88–3.28 Å
O ×24 at 0.3993 0.9333 0.4646; neighbours 1 As at 1.69 Å, 1 Sc at 2.12 Å, 3 Rb at 2.76–3.44 Å
O ×24 at 0.3416 0.0562 0.3403; neighbours 1 As at 1.67 Å, 1 Sc at 2.06 Å, 2 Rb at 3.11–3.26 Å
O ×24 at 0.2098 0.9450 0.1683; neighbours 1 As at 1.67 Å, 1 Sc at 2.05 Å, 3 Rb at 2.94–3.60 Å
Volume 298.0 Å³ per formula unit, formation energy -1114 kcal/mol